Crystal structure (computed, from a machine-learned potential, ±0.05 eV per atom)

CsFe2P2
Space group I4/mmm (No. 139), 10 atoms in the conventional cell
Cell: a = 3.797 Å, c = 14.177 Å
Cs ×2 at 0.0000 0.0000 0.0000; neighbours 8 P at 3.59 Å, 8 Cs at 3.80–5.37 Å, 8 Fe at 4.02 Å
Fe ×4 at 0.5000 0.0000 0.7500; neighbours 4 P at 2.22 Å, 4 Fe at 2.69 Å, 4 Cs at 4.02 Å
P ×4 at 0.5000 0.5000 0.8316; neighbours 4 Fe at 2.22 Å, 4 Cs at 3.59 Å
Volume 102.2 Å³ per formula unit, formation energy -2.36 eV per formula unit

---

Polymorphs of CsFeO2 (±0.6 kcal/mol)

A) Fd-3m, 76.6 Å³ per formula unit, relative energy 3.0 kcal/mol
   Cs: 12 O at 3.52 Å
   Fe: 4 O at 1.84 Å
   O: 2 Fe at 1.84 Å, 6 Cs at 3.52 Å

B) Pbca, 72.3 Å³ per formula unit, relative energy 0.0 kcal/mol
   Cs: 11 O at 3.02–3.89 Å
   Cs: 11 O at 3.12–4.01 Å
   Fe: 4 O at 1.86 Å
   Fe: 4 O at 1.86 Å
   O: 2 Fe at 1.86 Å, 6 Cs at 3.14–3.89 Å
   O: 2 Fe at 1.86 Å, 5 Cs at 3.04–3.82 Å
   O: 2 Fe at 1.86 Å, 5 Cs at 3.02–3.79 Å
   O: 2 Fe at 1.86 Å, 6 Cs at 3.04–4.01 Å

---

Polymorphs of Cs5FeO4 (±7 meV/atom)

a) P2_1/c, 252.4 Å³ per formula unit, relative energy 0 meV/atom
   Cs: 4 to 6 O at 2.72–3.73 Å
   Fe: 4 O at 1.90–1.92 Å
   O: 1 Fe at 1.90–1.92 Å, 5 to 7 Cs at 2.72–3.73 Å
b) P2_1/c, 255.6 Å³ per formula unit, relative energy 1 meV/atom
   Cs: 4 to 6 O at 2.74–3.91 Å
   Fe: 4 O at 1.89–1.92 Å
   O: 1 Fe at 1.89–1.92 Å, 5 to 7 Cs at 2.74–3.91 Å

---

Crystal structures (±0.03 eV/atom)

### CsFe2S3
Space group Cmcm (No. 63), 24 atoms in the conventional cell
Cell: a = 9.460 Å, b = 11.510 Å, c = 5.469 Å
Cs ×4 at 0.0000 0.1684 0.2500; neighbours 10 S at 3.55–3.85 Å
Fe ×8 at 0.6446 0.0000 0.5000; neighbours 4 S at 2.21–2.33 Å
S ×4 at 0.0000 0.6125 0.2500; neighbours 4 Fe at 2.33 Å, 2 Cs at 3.72 Å
S ×8 at 0.7717 0.8913 0.2500; neighbours 2 Fe at 2.21 Å, 4 Cs at 3.55–3.85 Å
Volume 148.9 Å³ per formula unit, formation energy -0.839 eV/atom

### Cs9Fe2Se7
Space group P2_13 (No. 198), 72 atoms in the conventional cell
Cell: a = 13.986 Å
Cs ×12 at 0.2056 0.1652 0.5002; neighbours 6 Se at 3.39–4.52 Å
Cs ×12 at 0.7089 0.8259 0.5424; neighbours 6 Se at 3.68–4.14 Å
Cs ×4 at 0.0762 0.5762 0.9238; neighbours 6 Se at 3.58–4.33 Å
Cs ×4 at 0.2600 0.7600 0.7400; neighbours 6 Se at 3.60–3.85 Å
Cs ×4 at 0.4444 0.9444 0.5556; neighbours 6 Se at 3.58–3.73 Å
Fe ×4 at 0.9243 0.4243 0.0757; neighbours 3 Se at 2.39 Å
Fe ×4 at 0.6031 0.1031 0.3969; neighbours 4 Se at 2.43–2.48 Å
Se ×12 at 0.6690 0.0882 0.5573; neighbours 1 Fe at 2.43 Å, 8 Cs at 3.54–4.52 Å
Se ×12 at 0.1898 0.9195 0.5509; neighbours 1 Fe at 2.39 Å, 8 Cs at 3.52–4.33 Å
Se ×4 at 0.7053 0.2053 0.2947; neighbours 1 Fe at 2.48 Å, 6 Cs at 3.39–3.75 Å
Volume 684.0 Å³ per formula unit, formation energy -1.194 eV/atom

---

Crystal structures (±1.2 kcal/mol per atom)

CsMg14Fe
Space group Amm2 (No. 38), 32 atoms in the conventional cell
Cell: a = 10.672 Å, b = 6.374 Å, c = 11.371 Å
Cs ×2; neighbours 14 Mg at 3.18–4.20 Å, 2 Fe at 3.26 Å
Mg ×2; neighbours 12 Mg at 3.18–3.42 Å
Mg ×2; neighbours 12 Mg at 3.07–3.34 Å
Mg ×4; neighbours 1 Fe at 2.83 Å, 6 Mg at 3.08–3.29 Å, 2 Cs at 3.18–3.34 Å
Mg ×4; neighbours 12 Mg at 3.00–3.46 Å
Mg ×8; neighbours 10 Mg at 3.10–3.37 Å, 1 Fe at 3.25 Å, 1 Cs at 3.52 Å
Mg ×4; neighbours 1 Fe at 3.11 Å, 11 Mg at 3.20–3.46 Å, 2 Cs at 4.20 Å
Mg ×4; neighbours 9 Mg at 3.00–3.37 Å, 1 Cs at 3.33 Å
Fe ×2; neighbours 8 Mg at 2.83–3.25 Å, 2 Cs at 3.26 Å
Volume 386.8 Å³ per formula unit, formation energy 92 kcal/mol

---

Tl3AgCr4O14
Space group C2/c (No. 15), 88 atoms in the conventional cell
Cell: a = 10.281 Å, b = 10.367 Å, c = 13.396 Å, β = 106.67 °
Tl ×8; neighbours 8 O at 2.67–3.11 Å
Tl ×4; neighbours 8 O at 2.77–3.04 Å
Cr ×8; neighbours 4 O at 1.61–1.79 Å
Cr ×8; neighbours 4 O at 1.62–1.78 Å
Ag ×4; neighbours 6 O at 2.32–2.49 Å
O ×8; neighbours 2 Cr at 1.78 Å, 2 Tl at 2.95–3.00 Å
O ×8; neighbours 1 Cr at 1.64 Å, 1 Ag at 2.32 Å, 2 Tl at 2.82–2.92 Å
O ×8; neighbours 1 Cr at 1.61 Å, 2 Tl at 2.79–3.11 Å
O ×8; neighbours 1 Cr at 1.61 Å, 1 Tl at 2.67 Å
O ×8; neighbours 1 Cr at 1.63 Å, 1 Ag at 2.49 Å, 2 Tl at 2.77–2.85 Å
O ×8; neighbours 1 Cr at 1.63 Å, 1 Ag at 2.44 Å
O ×8; neighbours 1 Cr at 1.62 Å, 3 Tl at 2.79–3.09 Å
Volume 341.9 Å³ per formula unit, formation energy −726 kcal/mol

---

Br2O3
Space group P2_1/c (No. 14), 40 atoms in the conventional cell
Cell: a = 11.806 Å, b = 7.533 Å, c = 8.678 Å, β = 106.39 °
Br ×4; neighbours 1 O at 1.84 Å
Br ×4; neighbours 3 O at 1.61–1.84 Å
Br ×4; neighbours 1 O at 1.85 Å
Br ×4; neighbours 3 O at 1.61–1.84 Å
O ×4; neighbours 1 Br at 1.62 Å
O ×4; neighbours 1 Br at 1.61 Å
O ×4; neighbours 2 Br at 1.84 Å
O ×4; neighbours 1 Br at 1.62 Å
O ×4; neighbours 2 Br at 1.84 Å
O ×4; neighbours 1 Br at 1.61 Å
Volume 92.6 Å³ per formula unit, formation energy 30 kcal/mol

---

Polymorphs of CsMg6Fe (±7 meV/atom)

a) Pm, 216.2 Å³ per formula unit, energy above the lowest 0 meV/atom
   Cs: 8 Cs at 3.28–5.90 Å, 10 Mg at 3.85–4.80 Å
   Mg: 0 to 4 Fe at 2.79–3.09 Å, 4 to 10 Mg at 2.94–3.34 Å, 0 to 4 Cs at 3.85–4.80 Å
   Fe: 10 Mg at 2.79–3.09 Å, 2 Fe at 3.28 Å
b) Amm2, 265.9 Å³ per formula unit, energy above the lowest 151 meV/atom
   Cs: 8 Mg at 4.04–4.29 Å, 2 Fe at 4.16 Å, 2 Cs at 4.84 Å
   Mg: 0 to 2 Fe at 2.68–2.86 Å, 5 to 8 Mg at 2.96–3.21 Å, 0 to 2 Cs at 4.04–4.29 Å
   Fe: 6 Mg at 2.68–2.86 Å, 2 Cs at 4.16 Å

---

Polymorphs of CsGaO2 (±0.6 kcal/mol)

1) Fd-3m, 73.3 Å³ per formula unit, energy above the lowest 3.4 kcal/mol; a = 8.368 Å; origin choice 2
   Cs (0.875, 0.375, 0.875): 12 O at 3.47 Å
   Ga (0.875, 0.875, 0.875): 4 O at 1.81 Å
   O (0.000, 0.250, 0.250): 2 Ga at 1.81 Å, 6 Cs at 3.47 Å
2) Pbca, 69.7 Å³ per formula unit, energy above the lowest 0.0 kcal/mol; a = 5.789 Å, b = 11.629 Å, c = 16.559 Å
   Cs (0.292, 0.757, 0.187): 12 O at 3.10–4.02 Å
   Cs (0.251, 0.508, 0.063): 12 O at 2.99–4.01 Å
   Ga (0.254, 0.504, 0.312): 4 O at 1.84 Å
   Ga (0.278, 0.757, 0.437): 4 O at 1.84 Å
   O (0.041, 0.987, 0.228): 2 Ga at 1.84 Å, 6 Cs at 3.00–3.94 Å
   O (0.062, 0.778, 0.015): 2 Ga at 1.84 Å, 6 Cs at 2.99–4.01 Å
   O (0.297, 0.648, 0.357): 2 Ga at 1.84 Å, 6 Cs at 3.10–3.86 Å
   O (0.194, 0.895, 0.390): 2 Ga at 1.84 Å, 6 Cs at 3.00–4.02 Å

---

Polymorphs of CsMg14GaO16 (±20 kJ/mol)

A) Pm, 361.8 Å³ per formula unit, energy above the lowest 84.6 kJ/mol
   Cs: 10 O at 2.67–4.05 Å
   Mg: 4 to 6 O at 1.93–2.48 Å
   Ga: 6 O at 1.96–2.08 Å
   O: 3 to 6 Mg at 1.93–2.48 Å, 0 to 2 Cs at 2.67–4.05 Å, 0 to 2 Ga at 1.96–2.08 Å
B) Pmm2, 375.7 Å³ per formula unit, energy above the lowest 0.0 kJ/mol
   Cs: 11 O at 2.71–4.06 Å
   Mg: 5 O at 1.95–2.28 Å
   Ga: 5 O at 1.85–2.05 Å
   O: 3 to 5 Mg at 1.95–2.28 Å, 0 to 2 Cs at 2.71–4.06 Å, 0 to 2 Ga at 1.85–2.05 Å